Isostructural ANiBi, A = Pr, Tb, Dy, Tm and Lu, F-43m (No. 216) (calculated, ±0.05 eV/atom)

compound,a (Å),formation energy from the elements (eV/atom)
PrNiBi,6.548,−0.817
TbNiBi,6.409,−0.801
DyNiBi,6.391,−0.800
TmNiBi,6.348,−0.774
LuNiBi,6.313,−0.755

---

Relaxed crystal structure (±0.03 eV/atom)

### Ni4Bi9O18
Space group P1 (No. 1), 31 atoms in the conventional cell
Cell: a = 8.333 Å, b = 8.421 Å, c = 8.653 Å, α = 108.79 °, β = 110.91 °, γ = 104.87 °
Ni ×1 at 0.5321 0.7177 0.8189
Ni ×1 at 0.8120 0.5010 0.7242
Ni ×1 at 0.3407 0.2360 0.5173
Ni ×1 at 0.5138 0.3284 0.2094
Bi ×1 at 0.8080 0.1387 0.3167
Bi ×1 at 0.9807 0.9619 0.9829
Bi ×1 at 0.1194 0.2853 0.8246
Bi ×1 at 0.3251 0.7928 0.1038
Bi ×1 at 0.6081 0.1568 0.8206
Bi ×1 at 0.7696 0.6413 0.1597
Bi ×1 at 0.6535 0.7936 0.5156
Bi ×1 at 0.1818 0.4578 0.2972
Bi ×1 at 0.1595 0.8201 0.6253
O ×1 at 0.3527 0.1012 0.0495
O ×1 at 0.8865 0.2984 0.6398
O ×1 at 0.3387 0.6337 0.8792
O ×1 at 0.0315 0.6896 0.9591
O ×1 at 0.7493 0.8894 0.3316
O ×1 at 0.5902 0.3571 0.7225
O ×1 at 0.9981 0.2717 0.0048
O ×1 at 0.3075 0.0869 0.6674
O ×1 at 0.3426 0.5884 0.1937
O ×1 at 0.0865 0.1940 0.3802
O ×1 at 0.0515 0.7263 0.3358
O ×1 at 0.6598 0.3327 0.0844
O ×1 at 0.7066 0.5759 0.3644
O ×1 at 0.3943 0.7697 0.6222
O ×1 at 0.3946 0.3536 0.3579
O ×1 at 0.7331 0.9582 0.0240
O ×1 at 0.9571 0.9845 0.7221
O ×1 at 0.7302 0.7071 0.7404
Volume 487.3 Å³ per formula unit, formation energy -1.019 eV/atom

---

Relaxed crystal structures (±0.05 eV/atom)

### NiMn2Bi3O9
Space group P1 (No. 1), 30 atoms in the conventional cell
Cell: a = 5.367 Å, b = 5.468 Å, c = 13.497 Å, α = 91.54 °, β = 90.73 °, γ = 117.04 °
Mn ×1 at 0.1535 0.8173 0.6688; neighbours 6 O at 1.90–2.25 Å
Mn ×1 at 0.8387 0.1713 0.3345; neighbours 6 O at 1.88–2.40 Å
Mn ×1 at 0.1923 0.8718 0.1639; neighbours 6 O at 1.84–1.98 Å
Mn ×1 at 0.8117 0.1302 0.8344; neighbours 6 O at 1.88–1.95 Å
Ni ×1 at 0.5007 0.5062 0.0001; neighbours 6 O at 2.02–2.15 Å
Ni ×1 at 0.5012 0.4879 0.5021; neighbours 6 O at 1.99–2.06 Å
Bi ×1 at 0.8506 0.1505 0.0903; neighbours 7 O at 2.29–2.92 Å
Bi ×1 at 0.5312 0.5050 0.7502; neighbours 6 O at 2.20–2.78 Å
Bi ×1 at 0.1784 0.7761 0.4303; neighbours 6 O at 2.20–2.88 Å
Bi ×1 at 0.4786 0.4817 0.2535; neighbours 6 O at 2.22–2.87 Å
Bi ×1 at 0.1619 0.8640 0.9164; neighbours 7 O at 2.24–2.76 Å
Bi ×1 at 0.7792 0.1230 0.5797; neighbours 6 O at 2.22–2.68 Å
O ×1 at 0.5831 0.2290 0.9130; neighbours 1 Mn at 1.88 Å, 1 Ni at 2.10 Å, 3 Bi at 2.24–2.92 Å
O ×1 at 0.2253 0.6008 0.5699; neighbours 1 Mn at 1.92 Å, 1 Ni at 2.06 Å, 2 Bi at 2.20–2.63 Å
O ×1 at 0.9398 0.9820 0.2349; neighbours 2 Mn at 1.91–1.96 Å, 2 Bi at 2.31–2.75 Å
O ×1 at 0.7617 0.4011 0.4217; neighbours 1 Mn at 1.88 Å, 1 Ni at 1.99 Å, 3 Bi at 2.24–2.87 Å
O ×1 at 0.4107 0.7881 0.0762; neighbours 1 Mn at 1.86 Å, 1 Ni at 2.07 Å, 2 Bi at 2.29–2.66 Å
O ×1 at 0.0726 0.0295 0.7667; neighbours 2 Mn at 1.92–1.95 Å, 2 Bi at 2.37–2.66 Å
O ×1 at 0.3306 0.2443 0.1105; neighbours 1 Mn at 1.98 Å, 1 Ni at 2.02 Å, 2 Bi at 2.22–2.40 Å
O ×1 at 0.9322 0.4617 0.7678; neighbours 2 Mn at 1.88–2.25 Å, 2 Bi at 2.28–2.76 Å
O ×1 at 0.6522 0.8666 0.4399; neighbours 1 Ni at 2.06 Å, 1 Mn at 2.11 Å, 2 Bi at 2.22–2.36 Å
O ×1 at 0.9038 0.7618 0.0621; neighbours 1 Mn at 1.92 Å, 1 Ni at 2.12 Å, 2 Bi at 2.29–2.35 Å
O ×1 at 0.5269 0.9366 0.7305; neighbours 2 Mn at 1.95 Å, 2 Bi at 2.39–2.44 Å
O ×1 at 0.2157 0.3651 0.3867; neighbours 1 Mn at 1.92 Å, 1 Ni at 2.04 Å, 2 Bi at 2.22–2.40 Å
O ×1 at 0.4848 0.0692 0.2626; neighbours 2 Mn at 1.93–1.96 Å, 2 Bi at 2.28–2.88 Å
O ×1 at 0.0909 0.2442 0.9383; neighbours 1 Mn at 1.91 Å, 1 Ni at 2.15 Å, 2 Bi at 2.29–2.38 Å
O ×1 at 0.7883 0.6966 0.6132; neighbours 1 Mn at 1.90 Å, 1 Ni at 2.04 Å, 2 Bi at 2.30–2.41 Å
O ×1 at 0.0724 0.5448 0.2262; neighbours 2 Mn at 1.84–2.40 Å, 2 Bi at 2.38–2.61 Å
O ×1 at 0.6610 0.7632 0.8872; neighbours 1 Mn at 1.95 Å, 1 Ni at 2.02 Å, 2 Bi at 2.20–2.51 Å
O ×1 at 0.3698 0.1306 0.5682; neighbours 1 Ni at 1.99 Å, 1 Mn at 2.12 Å, 2 Bi at 2.22–2.50 Å
Volume 176.3 Å³ per formula unit, formation energy −1.461 eV/atom

### Li7VO4F2
Space group P1 (No. 1), 28 atoms in the conventional cell
Cell: a = 5.401 Å, b = 5.750 Å, c = 9.579 Å, α = 74.13 °, β = 89.49 °, γ = 62.95 °
Li ×1 at 0.0048 0.6585 0.2471; neighbours 3 F at 1.87–1.93 Å, 1 O at 1.92 Å
Li ×1 at 0.4917 0.6516 0.7470; neighbours 4 O at 1.87–2.00 Å
Li ×1 at 0.4772 0.6642 0.3741; neighbours 2 F at 1.88–1.97 Å, 2 O at 1.95–2.00 Å
Li ×1 at 0.0378 0.3250 0.1274; neighbours 2 O at 1.84–1.99 Å, 2 F at 1.85–2.02 Å
Li ×1 at 0.0092 0.1930 0.4568; neighbours 3 O at 1.80–2.11 Å, 1 F at 1.88 Å
Li ×1 at 0.4655 0.3683 0.9494; neighbours 3 O at 1.83–2.01 Å, 1 F at 1.90 Å
Li ×1 at 0.9993 0.9879 0.6992; neighbours 5 O at 1.98–2.33 Å
Li ×1 at 0.5438 0.6522 0.0583; neighbours 3 O at 1.88–2.00 Å, 1 F at 1.91 Å
Li ×1 at 0.0389 0.6574 0.5445; neighbours 1 F at 1.91 Å, 3 O at 1.91–2.04 Å
Li ×1 at 0.9761 0.6477 0.8833; neighbours 3 O at 1.86–2.00 Å, 1 F at 1.87 Å
Li ×1 at 0.4988 0.3898 0.6104; neighbours 4 O at 1.88–1.99 Å
Li ×1 at 0.6168 0.1895 0.2707; neighbours 2 O at 1.81–1.92 Å, 2 F at 2.03–2.05 Å
Li ×1 at 0.9629 0.3763 0.7446; neighbours 3 O at 1.83–1.93 Å, 1 F at 1.98 Å
Li ×1 at 0.4719 0.0436 0.8096; neighbours 4 O at 2.02–2.26 Å, 1 F at 2.15 Å
V ×1 at 0.9688 0.9960 0.9944; neighbours 4 O at 1.88–2.06 Å, 2 F at 2.16–2.27 Å
V ×1 at 0.5081 0.0090 0.5261; neighbours 4 O at 1.90–1.99 Å, 2 F at 2.19–2.30 Å
O ×1 at 0.7001 0.2468 0.8027; neighbours 6 Li at 1.90–2.10 Å, 1 V at 2.06 Å
O ×1 at 0.8453 0.7316 0.0523; neighbours 4 Li at 1.86–1.99 Å, 1 V at 1.88 Å
O ×1 at 0.3016 0.7957 0.5408; neighbours 6 Li at 1.91–2.33 Å, 1 V at 1.98 Å
O ×1 at 0.2608 0.7791 0.8848; neighbours 6 Li at 1.87–2.26 Å, 1 V at 2.01 Å
O ×1 at 0.7472 0.2530 0.0969; neighbours 4 Li at 1.81–1.97 Å, 1 V at 1.94 Å
O ×1 at 0.6477 0.2671 0.4508; neighbours 4 Li at 1.80–1.95 Å, 1 V at 1.93 Å
O ×1 at 0.7758 0.7702 0.6953; neighbours 6 Li at 1.89–2.22 Å, 1 V at 1.90 Å
O ×1 at 0.2131 0.2592 0.6177; neighbours 6 Li at 1.83–2.31 Å, 1 V at 1.99 Å
F ×1 at 0.7627 0.7865 0.3809; neighbours 4 Li at 1.87–2.03 Å, 1 V at 2.19 Å
F ×1 at 0.2175 0.2637 0.3079; neighbours 4 Li at 1.85–2.05 Å, 1 V at 2.30 Å
F ×1 at 0.1801 0.2661 0.9381; neighbours 5 Li at 1.87–2.15 Å, 1 V at 2.27 Å
F ×1 at 0.2763 0.7710 0.1888; neighbours 3 Li at 1.88–1.91 Å, 1 V at 2.16 Å
Volume 126.3 Å³ per formula unit, formation energy −2.411 eV/atom

### Li2MnS2O8
Space group P2_1/c (No. 14), 26 atoms in the conventional cell
Cell: a = 4.962 Å, b = 8.280 Å, c = 8.781 Å, β = 121.14 °
Li ×4 at 0.5195 0.8704 0.1053; neighbours 5 O at 1.91–2.30 Å
Mn ×2 at 0.5000 0.5000 0.0000; neighbours 6 O at 2.12–2.22 Å
S ×4 at 0.8330 0.1979 0.2991; neighbours 4 O at 1.46–1.48 Å
O ×4 at 0.6765 0.0864 0.1493; neighbours 1 S at 1.46 Å, 2 Li at 1.91–1.96 Å
O ×4 at 0.6936 0.3612 0.2467; neighbours 1 S at 1.48 Å, 1 Li at 2.06 Å, 1 Mn at 2.19 Å
O ×4 at 0.7916 0.1466 0.4463; neighbours 1 S at 1.47 Å, 1 Mn at 2.12 Å, 1 Li at 2.30 Å
O ×4 at 0.1723 0.2036 0.3631; neighbours 1 S at 1.47 Å, 1 Li at 1.97 Å, 1 Mn at 2.22 Å
Volume 154.4 Å³ per formula unit, formation energy −2.036 eV/atom

### LiLa3
Space group Pm-3m (No. 221), 4 atoms in the conventional cell
Cell: a = 5.133 Å
Li ×1 at 0.5000 0.5000 0.5000; neighbours 12 La at 3.63 Å
La ×3 at 0.5000 0.0000 0.0000; neighbours 14 La at 3.63–5.13 Å, 4 Li at 3.63 Å
Volume 135.3 Å³ per formula unit, formation energy 0.161 eV/atom

---

Crystal structures of Mg6NiBi (±5 kJ/mol)

A) Amm2, 167.7 Å³ per formula unit, relative energy 14.0 kJ/mol
   Mg: 1 Ni at 2.90 Å, 8 Mg at 3.00–3.39 Å, 2 Bi at 3.11 Å
   Mg: 7 Mg at 2.91–3.31 Å, 2 Ni at 2.96 Å, 2 Bi at 3.12 Å
   Mg: 2 Ni at 2.90 Å, 10 Mg at 2.92–3.31 Å
   Mg: 10 Mg at 3.00–3.29 Å, 2 Bi at 3.08 Å
   Ni: 8 Mg at 2.90–2.96 Å, 2 Bi at 3.30 Å
   Bi: 10 Mg at 3.08–3.12 Å, 2 Ni at 3.30 Å

B) Amm2, 170.8 Å³ per formula unit, relative energy 0.0 kJ/mol
   Mg: 1 Ni at 2.59 Å, 8 Mg at 2.96–3.31 Å, 2 Bi at 3.11 Å
   Mg: 10 Mg at 3.04–3.31 Å, 2 Ni at 3.16 Å
   Mg: 2 Ni at 2.83 Å, 8 Mg at 2.90–3.34 Å, 2 Bi at 3.09–3.41 Å
   Mg: 10 Mg at 3.04–3.34 Å, 2 Bi at 3.10 Å
   Ni: 8 Mg at 2.59–3.16 Å
   Bi: 10 Mg at 3.09–3.41 Å

---

Crystal structures of CaNiBiO5

1) P2_1/c, 119.0 Å³ per formula unit, relative energy 0.0 kJ/mol
   Ca: 6 O at 2.22–2.53 Å
   Ni: 5 O at 1.83–2.21 Å
   Bi: 6 O at 2.05–2.17 Å
   O: 0 to 2 Ni at 1.83–2.21 Å, 1 to 2 Bi at 2.05–2.17 Å, 1 to 2 Ca at 2.22–2.53 Å
2) P1, 104.1 Å³ per formula unit, relative energy 34.9 kJ/mol
   Ca: 7 O at 2.28–2.54 Å
   Ni: 5 O at 1.71–1.97 Å
   Bi: 4 to 6 O at 2.06–2.92 Å
   O: 0 to 2 Ni at 1.71–1.97 Å, 0 to 2 Bi at 2.06–2.92 Å, 0 to 2 Ca at 2.28–2.54 Å

---

Crystal structures of Mg14NiBi (±7 meV/atom)

A) Amm2, 349.5 Å³ per formula unit, energy above the lowest 10 meV/atom; a = 10.091 Å, b = 6.384 Å, c = 10.849 Å
   Mg: 8 to 12 Mg at 3.01–3.37 Å, 0 to 1 Ni at 2.85–3.03 Å, 0 to 2 Bi at 3.05–3.23 Å
   Ni: 8 Mg at 2.85–3.03 Å, 2 Bi at 3.20 Å
   Bi: 10 Mg at 3.05–3.23 Å, 2 Ni at 3.20 Å
B) P-6m2, 347.1 Å³ per formula unit, energy above the lowest 0 meV/atom; a = 6.293 Å, c = 10.120 Å
   Mg: 10 to 12 Mg at 2.99–3.28 Å, 0 to 2 Ni at 2.94–3.15 Å, 0 to 2 Bi at 3.15–3.25 Å
   Ni: 12 Mg at 2.94–3.15 Å
   Bi: 12 Mg at 3.15–3.25 Å